## Relaxed crystal structures (computed, ±0.03 eV/atom)

### BaTbEuVO6
Space group P1 (No. 1), 40 atoms in the conventional cell
Cell: a = 8.026 Å, b = 8.218 Å, c = 8.238 Å, α = 90.47 °, β = 90.71 °, γ = 90.25 °
Ba ×1 at 0.9977 0.0018 0.9984
Ba ×1 at 0.5038 0.4910 0.4983
Ba ×1 at 0.5107 0.9908 0.4999
Ba ×1 at 0.9979 0.5134 0.4970
Tb ×1 at 0.2474 0.2417 0.2517
Tb ×1 at 0.2527 0.7532 0.7452
Tb ×1 at 0.7574 0.2540 0.7559
Tb ×1 at 0.7530 0.7438 0.2453
Eu ×1 at 0.5034 0.4398 0.0018
Eu ×1 at 0.9933 0.0401 0.5014
Eu ×1 at 0.0553 0.5083 0.9988
Eu ×1 at 0.4998 0.9734 0.0014
V ×1 at 0.7502 0.7525 0.7581
V ×1 at 0.7514 0.2443 0.2458
V ×1 at 0.2517 0.7582 0.2450
V ×1 at 0.2514 0.2407 0.7521
O ×1 at 0.7315 0.8099 0.9908
O ×1 at 0.6859 0.2034 0.0099
O ×1 at 0.2580 0.8053 0.0072
O ×1 at 0.3063 0.2007 0.9902
O ×1 at 0.8093 0.9883 0.7090
O ×1 at 0.1949 0.0175 0.7116
O ×1 at 0.8015 0.0158 0.2842
O ×1 at 0.1885 0.9815 0.2965
O ×1 at 0.9734 0.6967 0.7861
O ×1 at 0.0259 0.6960 0.2150
O ×1 at 0.0249 0.2938 0.8096
O ×1 at 0.9736 0.2974 0.1914
O ×1 at 0.7433 0.7226 0.5205
O ×1 at 0.7960 0.2647 0.4853
O ×1 at 0.2595 0.7138 0.4767
O ×1 at 0.1989 0.2681 0.5167
O ×1 at 0.6898 0.5166 0.7964
O ×1 at 0.2823 0.4902 0.8130
O ×1 at 0.6976 0.4838 0.2128
O ×1 at 0.2895 0.5075 0.1840
O ×1 at 0.5201 0.8165 0.7609
O ×1 at 0.4768 0.8059 0.2368
O ×1 at 0.4725 0.2347 0.7188
O ×1 at 0.5230 0.2221 0.2806
Volume 135.8 Å³ per formula unit, formation energy −3.206 eV/atom

### BaEuTi4O12
Space group Pm (No. 6), 18 atoms in the conventional cell
Cell: a = 5.540 Å, b = 7.549 Å, c = 5.579 Å, β = 90.80 °
Ba ×1 at 0.5010 0.0000 0.4931
Eu ×1 at 0.0110 0.5000 0.0313
Ti ×2 at 0.5290 0.2472 0.9930
Ti ×2 at 0.0032 0.2549 0.5312
O ×2 at 0.2433 0.2700 0.7521
O ×2 at 0.7415 0.2708 0.2400
O ×2 at 0.2329 0.2456 0.2353
O ×2 at 0.7582 0.2905 0.7583
O ×1 at 0.4435 0.5000 0.0279
O ×1 at 0.5022 0.0000 0.9864
O ×1 at 0.0339 0.5000 0.4411
O ×1 at 0.9924 0.0000 0.5002
Volume 233.3 Å³ per formula unit, formation energy −2.806 eV/atom